# Crystal structures (calculated, ±5 kJ/mol per atom)

YMnB4
Space group Pbam (No. 55), 24 atoms in the conventional cell
Cell: a = 5.899 Å, b = 11.407 Å, c = 3.405 Å
Y ×4 at 0.1256 0.8494 0.0000; neighbours 14 B at 2.59–2.71 Å, 4 Mn at 3.03–3.06 Å, 5 Y at 3.41–3.74 Å
Mn ×4 at 0.1274 0.5839 0.0000; neighbours 10 B at 2.24–2.28 Å, 3 Mn at 2.43–3.41 Å, 4 Y at 3.03–3.06 Å
B ×4 at 0.2814 0.6838 0.5000; neighbours 3 B at 1.79–1.83 Å, 2 Mn at 2.24 Å, 4 Y at 2.68–2.70 Å
B ×4 at 0.3617 0.5321 0.5000; neighbours 3 B at 1.72–1.79 Å, 2 Mn at 2.27 Å, 4 Y at 2.67–2.69 Å
B ×4 at 0.3876 0.9536 0.5000; neighbours 3 B at 1.70–1.73 Å, 4 Mn at 2.25 Å, 2 Y at 2.59 Å
B ×4 at 0.4750 0.8091 0.5000; neighbours 3 B at 1.73–1.83 Å, 2 Mn at 2.28 Å, 4 Y at 2.64–2.71 Å
Volume 57.3 Å³ per formula unit, formation energy −395 kJ/mol

---

Zn6HO6
Space group Pm (No. 6), 52 atoms in the conventional cell
Cell: a = 5.658 Å, b = 6.534 Å, c = 41.000 Å, β = 90.07 °
Zn ×1 at 0.3334 0.0000 0.8571; neighbours 4 O at 1.92–2.02 Å
Zn ×1 at 0.3334 0.5000 0.8570; neighbours 4 O at 1.92–2.03 Å
Zn ×2 at 0.8334 0.2498 0.8570; neighbours 4 O at 1.92–2.03 Å
Zn ×2 at 0.1664 0.2493 0.7935; neighbours 4 O at 1.95–2.01 Å
Zn ×1 at 0.6660 0.0000 0.7935; neighbours 4 O at 1.95–2.01 Å
Zn ×1 at 0.6663 0.5000 0.7934; neighbours 4 O at 1.96–2.01 Å
Zn ×1 at 0.3326 0.0000 0.7304; neighbours 4 O at 1.98 Å
Zn ×1 at 0.3318 0.5000 0.7306; neighbours 4 O at 1.98 Å
Zn ×2 at 0.8326 0.2486 0.7306; neighbours 4 O at 1.98–1.99 Å
Zn ×2 at 0.1649 0.2491 0.6678; neighbours 4 O at 1.97–2.00 Å
Zn ×1 at 0.6656 0.0000 0.6676; neighbours 4 O at 1.97–2.01 Å
Zn ×1 at 0.6655 0.5000 0.6687; neighbours 4 O at 1.98 Å
Zn ×1 at 0.3292 0.0000 0.6057; neighbours 4 O at 1.95–2.08 Å
Zn ×1 at 0.3371 0.5000 0.6055; neighbours 4 O at 1.96–2.03 Å
Zn ×2 at 0.8295 0.2520 0.6052; neighbours 4 O at 1.96–2.04 Å
Zn ×2 at 0.1637 0.2536 0.5459; neighbours 3 O at 1.93 Å
Zn ×1 at 0.6634 0.0000 0.5464; neighbours 3 O at 1.92–1.94 Å
Zn ×1 at 0.6667 0.5000 0.5377; neighbours 3 O at 2.00–2.02 Å
H ×2 at 0.1669 0.2504 0.8988; neighbours 1 O at 0.98 Å
H ×1 at 0.6676 0.0000 0.8988; neighbours 1 O at 0.98 Å
H ×1 at 0.6670 0.5000 0.8987; neighbours 1 O at 0.98 Å
O ×2 at 0.1669 0.2500 0.8750; neighbours 1 H at 0.98 Å, 3 Zn at 2.02 Å
O ×1 at 0.6671 0.0000 0.8750; neighbours 1 H at 0.98 Å, 3 Zn at 2.02 Å
O ×1 at 0.6669 0.5000 0.8750; neighbours 1 H at 0.98 Å, 3 Zn at 2.02 Å
O ×1 at 0.3329 0.0000 0.8103; neighbours 4 Zn at 1.92–2.01 Å
O ×1 at 0.3331 0.5000 0.8101; neighbours 4 Zn at 1.92–2.01 Å
O ×2 at 0.8330 0.2496 0.8101; neighbours 4 Zn at 1.92–2.01 Å
O ×2 at 0.1661 0.2489 0.7458; neighbours 4 Zn at 1.95–1.99 Å
O ×1 at 0.6660 0.5000 0.7457; neighbours 4 Zn at 1.96–1.99 Å
O ×1 at 0.6654 0.0000 0.7459; neighbours 4 Zn at 1.95–1.99 Å
O ×1 at 0.3324 0.0000 0.6821; neighbours 4 Zn at 1.97 Å
O ×1 at 0.3308 0.5000 0.6824; neighbours 4 Zn at 1.98 Å
O ×2 at 0.8324 0.2478 0.6824; neighbours 4 Zn at 1.97 Å
O ×2 at 0.1645 0.2493 0.6189; neighbours 4 Zn at 1.95–2.00 Å
O ×1 at 0.6641 0.0000 0.6186; neighbours 4 Zn at 1.97–2.01 Å
O ×1 at 0.6661 0.5000 0.6203; neighbours 4 Zn at 1.96–1.98 Å
O ×1 at 0.3268 0.0000 0.5550; neighbours 4 Zn at 1.93–2.08 Å
O ×1 at 0.3390 0.5000 0.5561; neighbours 4 Zn at 1.94–2.03 Å
O ×2 at 0.8298 0.2494 0.5556; neighbours 4 Zn at 1.92–2.04 Å
Volume 379.0 Å³ per formula unit, formation energy −1934 kJ/mol

---

KW6O18
Space group P1 (No. 1), 25 atoms in the conventional cell
Cell: a = 7.357 Å, b = 7.368 Å, c = 7.443 Å, α = 89.99 °, β = 89.99 °, γ = 60.09 °
K ×1 at 0.9805 0.0162 0.4989; neighbours 14 O at 3.04–3.55 Å
W ×1 at 0.4695 0.5305 0.2588; neighbours 6 O at 1.80–2.06 Å
W ×1 at 0.5336 0.9980 0.2434; neighbours 6 O at 1.80–2.06 Å
W ×1 at 0.4681 0.0005 0.7442; neighbours 6 O at 1.80–2.07 Å
W ×1 at 0.0003 0.5311 0.7453; neighbours 6 O at 1.80–2.06 Å
W ×1 at 0.0009 0.4680 0.2441; neighbours 6 O at 1.79–2.07 Å
W ×1 at 0.5320 0.4684 0.7597; neighbours 6 O at 1.80–2.05 Å
O ×1 at 0.4580 0.5449 0.5050; neighbours 2 W at 1.84–1.98 Å, 1 K at 3.50 Å
O ×1 at 0.5410 0.4560 0.0046; neighbours 2 W at 1.83–1.97 Å
O ×1 at 0.5757 0.2164 0.2841; neighbours 2 W at 1.81–2.05 Å, 1 K at 3.04 Å
O ×1 at 0.5749 0.2080 0.7181; neighbours 2 W at 1.81–2.05 Å, 1 K at 3.06 Å
O ×1 at 0.2077 0.5764 0.2251; neighbours 2 W at 1.80–2.05 Å, 1 K at 3.47 Å
O ×1 at 0.2164 0.5770 0.7777; neighbours 2 W at 1.80–2.05 Å, 1 K at 3.49 Å
O ×1 at 0.4611 0.9943 0.4967; neighbours 2 W at 1.84–1.96 Å, 1 K at 3.46 Å
O ×1 at 0.2160 0.2052 0.2251; neighbours 2 W at 1.79–2.06 Å, 1 K at 3.39 Å
O ×1 at 0.2055 0.2147 0.7720; neighbours 2 W at 1.80–2.06 Å, 1 K at 3.38 Å
O ×1 at 0.0448 0.4796 0.4990; neighbours 2 W at 1.87–1.93 Å
O ×1 at 0.9547 0.5201 0.9989; neighbours 2 W at 1.86–1.93 Å
O ×1 at 0.7967 0.7851 0.2761; neighbours 2 W at 1.80–2.07 Å, 1 K at 3.13 Å
O ×1 at 0.7861 0.7951 0.7210; neighbours 2 W at 1.80–2.07 Å, 1 K at 3.12 Å
O ×1 at 0.5376 0.0051 0.9973; neighbours 2 W at 1.83–1.96 Å
O ×1 at 0.7946 0.4201 0.7212; neighbours 2 W at 1.80–2.06 Å, 1 K at 3.07 Å
O ×1 at 0.7862 0.4191 0.2816; neighbours 2 W at 1.81–2.06 Å, 1 K at 3.04 Å
O ×1 at 0.4293 0.7897 0.2218; neighbours 2 W at 1.80–2.04 Å, 1 K at 3.53 Å
O ×1 at 0.4289 0.7807 0.7803; neighbours 2 W at 1.80–2.04 Å, 1 K at 3.55 Å
Volume 349.7 Å³ per formula unit, formation energy −5387 kJ/mol